# Relaxed crystal structures (calculated, from a machine-learned potential, ±3 kJ/mol per atom)

### Cr2S2BrCl
Space group Pmm2 (No. 25), 6 atoms in the conventional cell
Cell: a = 3.455 Å, b = 4.745 Å, c = 7.637 Å
Cr ×1 at 0.0000 0.0000 0.1296; neighbours 4 S at 2.38–2.41 Å, 2 Br at 2.48 Å
Cr ×1 at 0.5000 0.5000 0.8627; neighbours 2 Cl at 2.36 Å, 4 S at 2.38–2.41 Å
S ×1 at 0.5000 0.0000 0.9151; neighbours 4 Cr at 2.38–2.41 Å
S ×1 at 0.0000 0.5000 0.0778; neighbours 4 Cr at 2.38–2.41 Å
Br ×1 at 0.5000 0.0000 0.3624; neighbours 2 Cr at 2.48 Å
Cl ×1 at 0.0000 0.5000 0.6523; neighbours 2 Cr at 2.36 Å
Volume 125.2 Å³ per formula unit, formation energy -607 kJ/mol

---

### Cs2BrCl
Space group P4/mmm (No. 123), 4 atoms in the conventional cell
Cell: a = 5.882 Å, c = 4.163 Å
Cs ×2 at 0.5000 0.0000 0.0000; neighbours 4 Cl at 3.60 Å, 4 Br at 3.60 Å
Br ×1 at 0.0000 0.0000 0.5000; neighbours 8 Cs at 3.60 Å
Cl ×1 at 0.5000 0.5000 0.5000; neighbours 8 Cs at 3.60 Å
Volume 144.0 Å³ per formula unit, formation energy -841 kJ/mol

---

### CsHgBr2Cl
Space group P4/mmm (No. 123), 5 atoms in the conventional cell
Cell: a = 5.489 Å, c = 5.276 Å
Cs ×1 at 0.0000 0.0000 0.0000; neighbours 8 Br at 3.81 Å, 4 Cl at 3.88 Å
Hg ×1 at 0.5000 0.5000 0.5000; neighbours 2 Cl at 2.64 Å, 4 Br at 2.74 Å
Br ×2 at 0.0000 0.5000 0.5000; neighbours 2 Hg at 2.74 Å, 4 Cs at 3.81 Å
Cl ×1 at 0.5000 0.5000 0.0000; neighbours 2 Hg at 2.64 Å, 4 Cs at 3.88 Å
Volume 159.0 Å³ per formula unit, formation energy -602 kJ/mol

---

### CsReBrCl3
Space group Ama2 (No. 40), 72 atoms in the conventional cell
Cell: a = 10.726 Å, b = 14.076 Å, c = 13.981 Å
Cs ×4 at 0.7500 0.8201 0.3857; neighbours 9 Cl at 3.29–3.93 Å, 2 Br at 3.69 Å
Cs ×4 at 0.0000 0.0000 0.9967; neighbours 8 Cl at 3.44–3.82 Å, 4 Br at 3.69–3.78 Å
Cs ×4 at 0.7500 0.0953 0.6055; neighbours 9 Cl at 3.35–3.83 Å, 1 Br at 3.75 Å
Re ×4 at 0.7500 0.1401 0.2228; neighbours 3 Cl at 2.32–2.57 Å, 2 Re at 2.46 Å, 2 Br at 2.53 Å
Re ×8 at 0.8651 0.7838 0.7703; neighbours 3 Cl at 2.32–2.55 Å, 2 Re at 2.46 Å, 2 Br at 2.54 Å
Br ×4 at 0.2500 0.0664 0.8187; neighbours 2 Re at 2.54 Å, 3 Cs at 3.75–3.78 Å
Br ×8 at 0.0137 0.8631 0.2214; neighbours 2 Re at 2.53 Å, 2 Cs at 3.69 Å
Cl ×8 at 0.4006 0.1488 0.6201; neighbours 1 Re at 2.33 Å, 3 Cs at 3.68–3.83 Å
Cl ×8 at 0.6006 0.2481 0.4302; neighbours 1 Re at 2.32 Å, 3 Cs at 3.63–3.93 Å
Cl ×8 at 0.4262 0.8652 0.7997; neighbours 1 Re at 2.55 Å, 3 Cs at 3.35–3.44 Å
Cl ×4 at 0.7500 0.9679 0.1628; neighbours 1 Re at 2.57 Å, 3 Cs at 3.58–3.75 Å
Cl ×4 at 0.7500 0.6609 0.5580; neighbours 1 Re at 2.32 Å, 3 Cs at 3.29–3.61 Å
Cl ×4 at 0.7500 0.0603 0.3678; neighbours 1 Re at 2.32 Å, 2 Cs at 3.36–3.39 Å
Volume 175.9 Å³ per formula unit, formation energy -716 kJ/mol

---

### Cu4Br3Cl
Space group I4/mmm (No. 139), 16 atoms in the conventional cell
Cell: a = 5.304 Å, c = 10.572 Å
Cu ×4 at 0.5000 0.0000 0.0000; neighbours 4 Br at 2.64 Å, 2 Cl at 2.65 Å
Cu ×4 at 0.0000 0.0000 0.2612; neighbours 1 Cl at 2.53 Å, 5 Br at 2.65–2.76 Å
Br ×4 at 0.0000 0.5000 0.2500; neighbours 6 Cu at 2.64 Å
Br ×2 at 0.5000 0.5000 0.5000; neighbours 6 Cu at 2.65–2.76 Å
Cl ×2 at 0.5000 0.5000 0.0000; neighbours 6 Cu at 2.53–2.65 Å
Volume 148.7 Å³ per formula unit, formation energy -340 kJ/mol

---

### Na2CuBr2Cl2
Space group P4mm (No. 99), 7 atoms in the conventional cell
Cell: a = 5.105 Å, c = 6.404 Å
Na ×2 at 0.5000 0.0000 0.4756; neighbours 4 Cl at 2.56–2.64 Å, 2 Br at 3.00–3.40 Å
Cu ×1 at 0.0000 0.0000 0.9504; neighbours 1 Cl at 2.37 Å, 4 Br at 2.58 Å
Br ×2 at 0.5000 0.0000 0.0073; neighbours 2 Cu at 2.58 Å, 2 Na at 3.00–3.40 Å
Cl ×1 at 0.5000 0.5000 0.5027; neighbours 4 Na at 2.56 Å
Cl ×1 at 0.0000 0.0000 0.5809; neighbours 1 Cu at 2.37 Å, 4 Na at 2.64 Å
Volume 166.9 Å³ per formula unit, formation energy -815 kJ/mol

---

# Relaxed crystal structures (±0.03 eV/atom)

Rb2CuBr2Cl2
Space group Cmce (No. 64), 28 atoms in the conventional cell
Cell: a = 16.162 Å, b = 7.155 Å, c = 7.156 Å
Rb ×8 at 0.1342 0.5000 0.0000; neighbours 4 Cl at 3.34 Å, 5 Br at 3.40–3.59 Å
Cu ×4 at 0.5000 0.0000 0.5000; neighbours 4 Cl at 2.25–2.81 Å, 2 Br at 2.51 Å
Br ×8 at 0.1552 0.5000 0.5000; neighbours 1 Cu at 2.51 Å, 5 Rb at 3.40–3.59 Å
Cl ×8 at 0.0000 0.2781 0.2781; neighbours 2 Cu at 2.25–2.81 Å, 4 Rb at 3.34 Å
Volume 206.9 Å³ per formula unit, formation energy -1.511 eV/atom

Rb2CuBrCl3
Space group Aea2 (No. 41), 28 atoms in the conventional cell
Cell: a = 7.126 Å, b = 7.125 Å, c = 15.821 Å
Rb ×4 at 0.5000 0.5000 0.6385; neighbours 5 Cl at 3.31–3.36 Å, 4 Br at 3.57 Å
Rb ×4 at 0.5000 0.0000 0.8653; neighbours 8 Cl at 3.30–3.57 Å, 1 Br at 3.33 Å
Cu ×4 at 0.5000 0.5000 0.9960; neighbours 5 Cl at 2.25–2.79 Å, 1 Br at 2.52 Å
Br ×4 at 0.5000 0.0000 0.6551; neighbours 1 Cu at 2.52 Å, 5 Rb at 3.33–3.57 Å
Cl ×4 at 0.5000 0.5000 0.8480; neighbours 1 Cu at 2.34 Å, 5 Rb at 3.31–3.57 Å
Cl ×8 at 0.2766 0.2766 0.9986; neighbours 2 Cu at 2.25–2.79 Å, 4 Rb at 3.30–3.36 Å
Volume 200.8 Å³ per formula unit, formation energy -1.578 eV/atom

Rb2BrCl6F
Space group Fm-3m (No. 225), 40 atoms in the conventional cell
Cell: a = 9.946 Å
Rb ×8 at 0.2500 0.2500 0.2500; neighbours 12 Cl at 3.52 Å, 4 Br at 4.31 Å
Br ×4 at 0.0000 0.0000 0.5000; neighbours 6 Cl at 2.42 Å, 8 Rb at 4.31 Å
Cl ×24 at 0.2435 0.0000 0.5000; neighbours 1 Br at 2.42 Å, 4 Rb at 3.52 Å
F ×4 at 0.5000 0.0000 0.5000
Volume 245.9 Å³ per formula unit, formation energy -0.843 eV/atom

Fe2Te4BrClO10
Space group P2_1/c (No. 14), 72 atoms in the conventional cell
Cell: a = 13.216 Å, b = 6.572 Å, c = 14.079 Å, β = 108.91 °
Fe ×4 at 0.1190 0.9979 0.9782; neighbours 6 O at 1.91–2.34 Å
Fe ×4 at 0.9368 0.7060 0.8556; neighbours 6 O at 1.91–2.10 Å
Te ×4 at 0.8897 0.1918 0.7839; neighbours 3 O at 1.85–1.95 Å
Te ×4 at 0.7147 0.7033 0.6385; neighbours 3 O at 1.87–1.95 Å
Te ×4 at 0.2008 0.5134 0.0227; neighbours 4 O at 1.89–2.43 Å
Te ×4 at 0.6313 0.5246 0.3547; neighbours 2 O at 1.84–1.88 Å, 1 Br at 2.53 Å
Br ×4 at 0.5656 0.2739 0.4575; neighbours 1 Te at 2.53 Å
Cl ×4 at 0.6176 0.3699 0.7219
O ×4 at 0.2169 0.4437 0.8951; neighbours 2 Te at 1.93–1.95 Å
O ×4 at 0.1124 0.2850 0.0188; neighbours 1 Te at 1.89 Å, 2 Fe at 1.98–2.07 Å
O ×4 at 0.9616 0.0132 0.8966; neighbours 1 Te at 1.95 Å, 3 Fe at 2.03–2.34 Å
O ×4 at 0.8105 0.5102 0.6206; neighbours 1 Te at 1.87 Å, 1 Fe at 1.91 Å
O ×4 at 0.0916 0.6984 0.9481; neighbours 1 Te at 1.92 Å, 2 Fe at 2.02–2.04 Å
O ×4 at 0.7849 0.7686 0.7740; neighbours 1 Te at 1.88 Å, 1 Fe at 2.01 Å
O ×4 at 0.7682 0.4064 0.4027; neighbours 1 Te at 1.88 Å, 1 Fe at 1.94 Å
O ×4 at 0.0148 0.2477 0.7565; neighbours 1 Te at 1.85 Å, 1 Fe at 1.91 Å
O ×4 at 0.6591 0.7324 0.4471; neighbours 1 Te at 1.84 Å
O ×4 at 0.9001 0.4232 0.8635; neighbours 2 Te at 1.87–2.43 Å, 1 Fe at 1.93 Å
Volume 289.2 Å³ per formula unit, formation energy -1.224 eV/atom

HgBrCl
Space group P2_12_12_1 (No. 19), 12 atoms in the conventional cell
Cell: a = 4.093 Å, b = 6.655 Å, c = 12.857 Å
Hg ×4 at 0.9503 0.9124 0.8716; neighbours 2 Cl at 2.31–3.18 Å, 3 Br at 2.41–3.30 Å
Br ×4 at 0.1943 0.1565 0.2262; neighbours 3 Hg at 2.41–3.30 Å
Cl ×4 at 0.6071 0.9930 0.0075; neighbours 2 Hg at 2.31–3.18 Å
Volume 87.5 Å³ per formula unit, formation energy -0.671 eV/atom

Hg11I2BrClO4
Space group P1 (No. 1), 19 atoms in the conventional cell
Cell: a = 6.509 Å, b = 6.969 Å, c = 10.348 Å, α = 100.78 °, β = 93.90 °, γ = 92.64 °
Hg ×1 at 0.0545 0.1231 0.6586; neighbours 2 O at 2.14–2.67 Å, 1 Hg at 2.54 Å, 1 Br at 3.40 Å, 2 I at 3.56–3.62 Å
Hg ×1 at 0.9463 0.8810 0.3406; neighbours 2 O at 2.14–2.68 Å, 1 Hg at 2.53 Å, 1 Cl at 3.16 Å, 2 I at 3.54–3.60 Å
Hg ×1 at 0.8485 0.3702 0.8004; neighbours 1 O at 2.12 Å, 1 Hg at 2.54 Å, 1 Br at 3.03 Å, 1 I at 3.22 Å
Hg ×1 at 0.1549 0.6416 0.1965; neighbours 1 O at 2.12 Å, 1 Hg at 2.53 Å, 1 Cl at 2.88 Å, 1 I at 3.27 Å
Hg ×1 at 0.6738 0.4612 0.1198; neighbours 2 O at 2.17–2.55 Å, 1 Hg at 2.54 Å, 1 Cl at 3.05 Å
Hg ×1 at 0.3238 0.5370 0.8761; neighbours 2 O at 2.16–2.53 Å, 1 Hg at 2.54 Å, 1 Br at 3.26 Å
Hg ×1 at 0.5004 0.0009 0.4990; neighbours 2 O at 2.03 Å, 2 I at 3.27 Å
Hg ×1 at 0.8601 0.8586 0.9817; neighbours 1 O at 2.12 Å, 1 Hg at 2.56 Å, 1 Cl at 3.04 Å, 1 Br at 3.33 Å
Hg ×1 at 0.1225 0.1524 0.0212; neighbours 1 O at 2.12 Å, 1 Hg at 2.56 Å, 1 Br at 3.11 Å
Hg ×1 at 0.7256 0.3044 0.3211; neighbours 1 O at 2.16 Å, 1 Hg at 2.54 Å, 3 I at 3.34–3.37 Å
Hg ×1 at 0.2732 0.6871 0.6713; neighbours 1 O at 2.16 Å, 1 Hg at 2.54 Å, 3 I at 3.30–3.35 Å, 1 Br at 3.32 Å
I ×1 at 0.7628 0.6550 0.5933; neighbours 7 Hg at 3.22–3.62 Å
I ×1 at 0.2387 0.3450 0.4022; neighbours 7 Hg at 3.27–3.60 Å
Br ×1 at 0.4964 0.0998 0.8484; neighbours 6 Hg at 3.03–3.40 Å
Cl ×1 at 0.5217 0.8737 0.1715; neighbours 4 Hg at 2.88–3.16 Å
O ×1 at 0.7082 0.5753 0.9408; neighbours 4 Hg at 2.12–2.53 Å
O ×1 at 0.2869 0.4300 0.0569; neighbours 4 Hg at 2.12–2.55 Å
O ×1 at 0.2239 0.9014 0.5474; neighbours 4 Hg at 2.03–2.68 Å
O ×1 at 0.7778 0.1025 0.4531; neighbours 4 Hg at 2.03–2.67 Å
Volume 459.2 Å³ per formula unit, formation energy -0.390 eV/atom